## Crystal structure (computed, ±0.03 eV per atom)

### Li3MnVP3O12
Space group P1 (No. 1), 80 atoms in the conventional cell
Cell: a = 9.572 Å, b = 9.651 Å, c = 9.736 Å, α = 86.43 °, β = 85.33 °, γ = 87.32 °
Li: neighbours 3 to 5 O at 1.81–2.48 Å
Mn: neighbours 6 O at 1.86–2.27 Å, 0 to 1 V at 2.81 Å
V: neighbours 6 O at 1.89–2.11 Å, 0 to 2 V at 2.82–2.87 Å, 0 to 1 Mn at 2.81 Å
P: neighbours 4 O at 1.50–1.60 Å
O: neighbours 1 P at 1.50–1.60 Å, 0 to 2 Mn at 1.86–2.27 Å, 0 to 3 Li at 1.81–2.48 Å, 0 to 2 V at 1.89–2.11 Å
Volume 223.5 Å³ per formula unit, formation energy −50.62 eV per formula unit